## Mixtures of solids and their lowest-energy products at 0 K (calculated, machine-learned potential)

24 CrO3 + 8 K2O = 3 O2 + 6 K2Cr2O7 + 4 KCr3O8   -1034 ± 18 kcal/mol
MnBr2 + NbBr5: no products of lower energy found

* * *

CCl4 + AsCl3: no products of lower energy found
HgCl2 + SnCl4: no products of lower energy found
Sb2Se3 + Tb2Se3: no products of lower energy found
Bi2S3 + 3 Hg = 2 Bi + 3 HgS   0 ± 6 kcal/mol
GaF3 + Tb = Ga + TbF3   -135 ± 2 kcal/mol
MnI2 + NaI: no products of lower energy found

* * *

CeBr3 + Ga: no products of lower energy found

2 FeBr3 + 3 Mg -> 2 Fe + 3 MgBr2
Formation energies (eV): FeBr3 -2.623; Mg 0.000; Fe 0.000; MgBr2 -5.306.
ΔE = 2×(0.000) + 3×(-5.306) − 2×(-2.623) − 3×(0.000) ≈ -10.67 ± 0.2 eV

DyI3 + LuI3: no products of lower energy found

MnTe + MoTe2: no products of lower energy found

RuTe2 + PbTe: no products of lower energy found

VCl5 + AsCl5: no products of lower energy found

* * *

Ag2Se + OsSe2: no products of lower energy found
BaCl2 + UCl6: no products of lower energy found
YbBr3 + 3 Rb ⟶ Yb + 3 RbBr   -4.30 ± 0.14 eV
2 Rb2O + Co ⟶ Rb + Rb3CoO2   -0.55 ± 0.14 eV
RhBr3 + WBr6: no products of lower energy found
Cr2Se3 + Li2Se: no products of lower energy found
As2Se3 + USe3: no products of lower energy found
PBr3 + Sc ⟶ P + ScBr3   -5.73 ± 0.1 eV
WBr6 + NbBr5: no products of lower energy found
Lu2Se3 + Np2Se5: no products of lower energy found